## Crystal structures (computed, from a machine-learned potential, ±0.05 eV/atom)

### Hf2Ni3As3
Space group Pnma (No. 62), 32 atoms in the conventional cell
Cell: a = 12.642 Å, b = 3.695 Å, c = 10.296 Å
Hf ×4 at 0.4948 0.7500 0.3321; neighbours 6 As at 2.67–2.79 Å, 5 Ni at 2.82–3.07 Å, 6 Hf at 3.69–3.92 Å
Hf ×4 at 0.2091 0.7500 0.4280; neighbours 6 As at 2.81–2.89 Å, 9 Ni at 2.98–3.31 Å, 4 Hf at 3.69–3.81 Å
Ni ×4 at 0.4856 0.7500 0.9048; neighbours 4 As at 2.31–2.38 Å, 3 Ni at 2.66–2.72 Å, 5 Hf at 3.07–3.31 Å
Ni ×4 at 0.2170 0.7500 0.1390; neighbours 4 As at 2.28–2.32 Å, 2 Ni at 2.53 Å, 4 Hf at 2.82–3.00 Å
Ni ×4 at 0.6666 0.7500 0.7722; neighbours 4 As at 2.34–2.43 Å, 3 Ni at 2.53–2.66 Å, 5 Hf at 2.96–3.18 Å
As ×4 at 0.3958 0.7500 0.1006; neighbours 6 Ni at 2.30–2.40 Å, 3 Hf at 2.69–2.89 Å
As ×4 at 0.3583 0.7500 0.7400; neighbours 4 Ni at 2.32–2.43 Å, 4 Hf at 2.72–2.81 Å
As ×4 at 0.6247 0.7500 0.5514; neighbours 2 Ni at 2.28–2.34 Å, 5 Hf at 2.67–2.81 Å
Volume 120.2 Å³ per formula unit, formation energy -0.842 eV/atom

### Sr4Ta2O9
Space group P-3c1 (No. 165), 30 atoms in the conventional cell
Cell: a = 5.879 Å, c = 15.106 Å
Sr ×4 at 0.3333 0.6667 0.5283; neighbours 6 O at 2.48–2.65 Å
Sr ×4 at 0.3333 0.6667 0.8010; neighbours 6 O at 2.38–2.51 Å
Ta ×4 at 0.0000 0.0000 0.6486; neighbours 6 O at 1.92–2.12 Å
O ×6 at 0.0000 0.7517 0.2500; neighbours 2 Ta at 2.12 Å, 2 Sr at 2.38 Å
O ×12 at 0.0439 0.7327 0.9081; neighbours 1 Ta at 1.92 Å, 3 Sr at 2.48–2.65 Å
Volume 226.1 Å³ per formula unit, formation energy -3.280 eV/atom

### Li2Ni2Si2O7
Space group P2_1/c (No. 14), 52 atoms in the conventional cell
Cell: a = 5.423 Å, b = 12.852 Å, c = 9.515 Å, β = 123.32 °
Li ×4 at 0.7656 0.3555 0.6217; neighbours 3 O at 1.97–2.10 Å
Li ×4 at 0.4861 0.7496 0.6755; neighbours 4 O at 1.98–2.17 Å
Si ×4 at 0.7183 0.8916 0.5337; neighbours 4 O at 1.59–1.66 Å
Si ×4 at 0.8753 0.6793 0.5465; neighbours 4 O at 1.60–1.67 Å
Ni ×4 at 0.9476 0.0878 0.6023; neighbours 6 O at 1.95–2.20 Å
Ni ×4 at 0.3294 0.4912 0.6894; neighbours 4 O at 1.95–1.97 Å
O ×4 at 0.9490 0.8049 0.5391; neighbours 2 Si at 1.66–1.67 Å, 1 Ni at 2.20 Å
O ×4 at 0.5782 0.1658 0.5166; neighbours 1 Si at 1.59 Å, 1 Ni at 1.97 Å, 1 Li at 1.99 Å
O ×4 at 0.2984 0.0229 0.5994; neighbours 1 Si at 1.64 Å, 3 Ni at 1.96–2.16 Å
O ×4 at 0.1673 0.6232 0.5732; neighbours 1 Si at 1.63 Å, 1 Ni at 1.95 Å, 2 Li at 2.10–2.17 Å
O ×4 at 0.4154 0.3542 0.6353; neighbours 1 Si at 1.63 Å, 1 Ni at 1.96 Å, 2 Li at 1.97–2.07 Å
O ×4 at 0.8133 0.6692 0.6919; neighbours 1 Si at 1.60 Å, 1 Ni at 1.95 Å, 1 Li at 1.98 Å
O ×4 at 0.8985 0.9527 0.7135; neighbours 1 Si at 1.63 Å, 2 Ni at 1.97–2.13 Å, 1 Li at 2.05 Å
Volume 138.5 Å³ per formula unit, formation energy -2.361 eV/atom